Relaxed crystal structures (calculated, from a machine-learned potential, ±0.05 eV/atom)

MnZrO3
Space group R-3 (No. 148), 30 atoms in the conventional cell
Cell: a = 5.422 Å, c = 14.344 Å
Zr ×6; neighbours 6 O at 2.03–2.18 Å
Mn ×6; neighbours 6 O at 2.14–2.30 Å
O ×18; neighbours 2 Zr at 2.03–2.18 Å, 2 Mn at 2.14–2.30 Å
Volume 60.9 Å³ per formula unit, formation energy -3.054 eV/atom
Same arrangement of atoms: MgZrO3

MnOs2Si
Space group Fm-3m (No. 225), 16 atoms in the conventional cell
Cell: a = 5.908 Å
Mn ×4; neighbours 8 Os at 2.56 Å, 6 Si at 2.95 Å
Si ×4; neighbours 8 Os at 2.56 Å, 6 Mn at 2.95 Å
Os ×8; neighbours 4 Mn at 2.56 Å, 4 Si at 2.56 Å, 6 Os at 2.95 Å
Volume 51.6 Å³ per formula unit, formation energy -0.195 eV/atom
Same arrangement of atoms: Mg2GdAg, Nb2MoRu, TiVTc2, Ti2TcRe

Ta2MnOs
Space group Fm-3m (No. 225), 16 atoms in the conventional cell
Cell: a = 6.234 Å
Ta ×8; neighbours 4 Os at 2.70 Å, 4 Mn at 2.70 Å, 6 Ta at 3.12 Å
Mn ×4; neighbours 8 Ta at 2.70 Å, 6 Os at 3.12 Å
Os ×4; neighbours 8 Ta at 2.70 Å, 6 Mn at 3.12 Å
Volume 60.6 Å³ per formula unit, formation energy -0.291 eV/atom
Same arrangement of atoms: Ti2WIr, Ta2TcOs, Yb2PdPt, MnIr2Ga

MnTcOs
Space group F-43m (No. 216), 12 atoms in the conventional cell
Cell: a = 5.831 Å
Mn ×4; neighbours 4 Tc at 2.52 Å, 6 Os at 2.92 Å
Tc ×4; neighbours 4 Os at 2.52 Å, 4 Mn at 2.52 Å
Os ×4; neighbours 4 Tc at 2.52 Å, 6 Mn at 2.92 Å
Volume 49.6 Å³ per formula unit, formation energy 0.713 eV/atom
Same arrangement of atoms: HfPtSn, ZrRhSb, ZrRuSb, MgCuBi

Tm2MnOs
Space group Fm-3m (No. 225), 16 atoms in the conventional cell
Cell: a = 6.840 Å
Tm ×8; neighbours 4 Os at 2.96 Å, 4 Mn at 2.96 Å, 6 Tm at 3.42 Å
Mn ×4; neighbours 8 Tm at 2.96 Å, 6 Os at 3.42 Å
Os ×4; neighbours 8 Tm at 2.96 Å, 6 Mn at 3.42 Å
Volume 80.0 Å³ per formula unit, formation energy -0.143 eV/atom
Same arrangement of atoms: ScPd2Pb, DyYAg2, TiCu2Zn, Fe2CoSi

V2MnOs
Space group Fm-3m (No. 225), 16 atoms in the conventional cell
Cell: a = 5.911 Å
Mn ×4; neighbours 8 V at 2.56 Å, 6 Os at 2.96 Å
V ×8; neighbours 4 Mn at 2.56 Å, 4 Os at 2.56 Å, 6 V at 2.96 Å
Os ×4; neighbours 8 V at 2.56 Å, 6 Mn at 2.96 Å
Volume 51.6 Å³ per formula unit, formation energy -0.279 eV/atom
Same arrangement of atoms: NbFe2Ga, YbPd2Sb, Dy2IrCu, Ta2MoPt

---

VMnOs2
Space group Fm-3m (No. 225), 16 atoms in the conventional cell
Cell: a = 6.002 Å
Mn ×4 at 0.5000 0.0000 0.0000; neighbours 8 Os at 2.60 Å, 6 V at 3.00 Å
V ×4 at 0.0000 0.0000 0.0000; neighbours 8 Os at 2.60 Å, 6 Mn at 3.00 Å
Os ×8 at 0.2500 0.2500 0.7500; neighbours 4 V at 2.60 Å, 4 Mn at 2.60 Å, 6 Os at 3.00 Å
Volume 54.1 Å³ per formula unit, formation energy -0.127 eV/atom

Zr2MnOs
Space group P4/mmm (No. 123), 4 atoms in the conventional cell
Cell: a = 3.227 Å, c = 6.481 Å
Zr ×2 at 0.0000 0.0000 0.2467; neighbours 4 Mn at 2.79 Å, 4 Os at 2.81 Å, 6 Zr at 3.20–3.28 Å
Mn ×1 at 0.5000 0.5000 0.0000; neighbours 8 Zr at 2.79 Å, 4 Mn at 3.23 Å, 2 Os at 3.24 Å
Os ×1 at 0.5000 0.5000 0.5000; neighbours 8 Zr at 2.81 Å, 4 Os at 3.23 Å, 2 Mn at 3.24 Å
Volume 67.5 Å³ per formula unit, formation energy -0.303 eV/atom

MnP4
Space group C2/c (No. 15), 40 atoms in the conventional cell
Cell: a = 5.107 Å, b = 10.556 Å, c = 10.996 Å, β = 93.42 °
Mn ×4 at 0.2500 0.2500 0.0000; neighbours 6 P at 2.23–2.36 Å, 2 Mn at 3.37 Å
Mn ×4 at 0.5000 0.4022 0.2500; neighbours 6 P at 2.25–2.29 Å, 2 Mn at 3.37 Å
P ×8 at 0.3050 0.2526 0.7881; neighbours 2 P at 2.21–2.23 Å, 2 Mn at 2.28–2.36 Å
P ×8 at 0.3025 0.0557 0.2836; neighbours 3 P at 2.19–2.23 Å, 1 Mn at 2.25 Å
P ×8 at 0.4420 0.1004 0.4751; neighbours 3 P at 2.19–2.26 Å, 1 Mn at 2.23 Å
P ×8 at 0.4506 0.4081 0.4556; neighbours 2 P at 2.19–2.22 Å, 2 Mn at 2.29 Å
Volume 74.0 Å³ per formula unit, formation energy -0.354 eV/atom

MnP4
Space group P-1 (No. 2), 10 atoms in the conventional cell
Cell: a = 5.091 Å, b = 5.812 Å, c = 5.840 Å, α = 68.98 °, β = 64.23 °, γ = 86.11 °
Mn ×2 at 0.9987 0.2758 0.2155; neighbours 6 P at 2.22–2.33 Å, 2 Mn at 2.90–3.70 Å
P ×2 at 0.5557 0.8032 0.0453; neighbours 3 P at 2.17–2.25 Å, 1 Mn at 2.24 Å
P ×2 at 0.5495 0.3052 0.5115; neighbours 1 Mn at 2.23 Å, 3 P at 2.23–2.26 Å
P ×2 at 0.8731 0.3308 0.8799; neighbours 2 P at 2.17–2.22 Å, 2 Mn at 2.22 Å
P ×2 at 0.1204 0.1529 0.5789; neighbours 2 P at 2.22 Å, 2 Mn at 2.32 Å
Volume 72.2 Å³ per formula unit, formation energy -0.395 eV/atom

MnP4
Space group P2_1/c (No. 14), 30 atoms in the conventional cell
Cell: a = 4.792 Å, b = 13.541 Å, c = 6.944 Å, β = 102.26 °
Mn ×2 at 0.5000 0.5000 0.0000; neighbours 6 P at 2.29–2.31 Å, 2 Mn at 3.28 Å
Mn ×4 at 0.3721 0.6640 0.6449; neighbours 6 P at 2.20–2.39 Å, 1 Mn at 3.28 Å
P ×4 at 0.4177 0.2750 0.6137; neighbours 2 P at 2.22–2.25 Å, 2 Mn at 2.32–2.39 Å
P ×4 at 0.2841 0.0505 0.7474; neighbours 2 P at 2.18 Å, 2 Mn at 2.26–2.29 Å
P ×4 at 0.2365 0.3860 0.7893; neighbours 3 P at 2.22–2.27 Å, 1 Mn at 2.31 Å
P ×4 at 0.1408 0.6090 0.8719; neighbours 2 P at 2.17 Å, 2 Mn at 2.24–2.30 Å
P ×4 at 0.1295 0.9438 0.9371; neighbours 3 P at 2.19–2.25 Å, 1 Mn at 2.20 Å
P ×4 at 0.0081 0.7788 0.5563; neighbours 3 P at 2.17–2.27 Å, 1 Mn at 2.32 Å
Volume 73.4 Å³ per formula unit, formation energy -0.340 eV/atom

MnP
Space group P6_3/mmc (No. 194), 4 atoms in the conventional cell
Cell: a = 3.379 Å, c = 5.489 Å
Mn ×2 at 0.0000 0.0000 0.0000; neighbours 6 P at 2.38 Å, 8 Mn at 2.74–3.38 Å
P ×2 at 0.6667 0.3333 0.7500; neighbours 6 Mn at 2.38 Å
Volume 27.1 Å³ per formula unit, formation energy -0.470 eV/atom